Relaxed crystal structures (calculated, from a machine-learned potential, ±3 kJ/mol per atom)

LiNiBO3
Space group P2_1/c (No. 14), 24 atoms in the conventional cell
Cell: a = 3.049 Å, b = 9.152 Å, c = 9.132 Å, β = 104.06 °
Li ×4 at 0.4006 0.1988 0.1384; neighbours 4 O at 1.87–2.06 Å
Ni ×4 at 0.9582 0.4380 0.2131; neighbours 5 O at 1.99–2.03 Å
B ×4 at 0.3485 0.7083 0.0968; neighbours 3 O at 1.36–1.39 Å
O ×4 at 0.8427 0.2855 0.0535; neighbours 1 B at 1.36 Å, 2 Li at 1.87–1.89 Å, 1 Ni at 1.99 Å
O ×4 at 0.4634 0.8361 0.1776; neighbours 1 B at 1.38 Å, 2 Ni at 2.03 Å, 1 Li at 2.06 Å
O ×4 at 0.4300 0.5789 0.1783; neighbours 1 B at 1.39 Å, 1 Li at 1.96 Å, 2 Ni at 2.01 Å
Volume 61.8 Å³ per formula unit, formation energy −1215 kJ/mol

LiNiBO3
Space group P-6 (No. 174), 18 atoms in the conventional cell
Cell: a = 7.966 Å, c = 3.062 Å
Li ×3 at 0.7021 0.9919 0.5000; neighbours 5 O at 2.00–2.15 Å
Ni ×3 at 0.6254 0.6161 0.0000; neighbours 5 O at 1.95–2.21 Å
B ×1 at 0.6667 0.3333 0.0000; neighbours 3 O at 1.37 Å
B ×1 at 0.3333 0.6667 0.5000; neighbours 3 O at 1.37 Å
B ×1 at 0.0000 0.0000 0.0000; neighbours 3 O at 1.38 Å
O ×3 at 0.4515 0.5872 0.5000; neighbours 1 B at 1.37 Å, 2 Ni at 2.00 Å, 1 Li at 2.00 Å
O ×3 at 0.4793 0.2964 0.0000; neighbours 1 B at 1.37 Å, 2 Ni at 2.02–2.21 Å, 2 Li at 2.15 Å
O ×3 at 0.7999 0.8952 0.0000; neighbours 1 B at 1.38 Å, 1 Ni at 1.95 Å, 2 Li at 2.04 Å
Volume 56.1 Å³ per formula unit, formation energy −1215 kJ/mol

RbLi2Ni2B3O9
Space group P2/c (No. 13), 34 atoms in the conventional cell
Cell: a = 6.184 Å, b = 4.951 Å, c = 12.696 Å, β = 90.33 °
Rb ×2 at 0.0000 0.7940 0.2500; neighbours 12 O at 2.98–3.34 Å
Li ×4 at 0.4961 0.8246 0.3677; neighbours 4 O at 1.85–1.97 Å
Ni ×4 at 0.2292 0.3200 0.0677; neighbours 4 O at 1.83–1.86 Å
B ×4 at 0.1947 0.1790 0.4585; neighbours 3 O at 1.37 Å
B ×2 at 0.5000 0.3363 0.2500; neighbours 3 O at 1.33–1.40 Å
O ×4 at 0.0515 0.2963 0.3884; neighbours 1 B at 1.38 Å, 1 Ni at 1.83 Å, 2 Rb at 3.04–3.06 Å
O ×4 at 0.2364 0.9059 0.4503; neighbours 1 B at 1.38 Å, 1 Ni at 1.86 Å, 1 Li at 1.97 Å, 1 Rb at 2.98 Å
O ×4 at 0.2959 0.6735 0.0355; neighbours 1 B at 1.37 Å, 1 Ni at 1.84 Å, 1 Li at 1.93 Å, 1 Rb at 3.34 Å
O ×4 at 0.4062 0.1794 0.1702; neighbours 1 B at 1.40 Å, 1 Ni at 1.83 Å, 1 Li at 1.92 Å, 1 Rb at 3.32 Å
O ×2 at 0.5000 0.6046 0.2500; neighbours 1 B at 1.33 Å, 2 Li at 1.85 Å, 2 Rb at 3.23 Å
Volume 194.4 Å³ per formula unit, formation energy −3342 kJ/mol

---

Relaxed crystal structures (±0.7 kcal/mol per atom)

### LiB2O3
Space group P1 (No. 1), 48 atoms in the conventional cell
Cell: a = 8.097 Å, b = 8.842 Å, c = 9.237 Å, α = 73.06 °, β = 65.89 °, γ = 70.01 °
Li ×1; neighbours 4 O at 1.83–1.99 Å
Li ×1; neighbours 4 O at 1.78–2.04 Å
Li ×1; neighbours 3 O at 1.88–2.06 Å
Li ×1; neighbours 4 O at 1.81–2.20 Å
Li ×1; neighbours 5 O at 1.76–2.02 Å
Li ×1; neighbours 4 O at 1.88–2.04 Å
Li ×1; neighbours 4 O at 1.84–2.01 Å
Li ×1; neighbours 3 O at 1.79–2.04 Å
B ×1; neighbours 2 O at 1.33–1.42 Å, 1 B at 1.73 Å
B ×1; neighbours 3 O at 1.28–1.46 Å, 1 B at 1.90 Å
B ×1; neighbours 3 O at 1.36–1.37 Å
B ×1; neighbours 2 O at 1.36–1.39 Å, 1 B at 1.76 Å
B ×1; neighbours 2 O at 1.30–1.45 Å, 1 B at 1.72 Å
B ×1; neighbours 3 O at 1.36–1.38 Å
B ×1; neighbours 3 O at 1.34–1.38 Å
B ×1; neighbours 2 O at 1.31–1.42 Å, 1 B at 1.75 Å
B ×1; neighbours 2 O at 1.36–1.43 Å, 1 B at 1.76 Å
B ×1; neighbours 4 O at 1.35–1.59 Å
B ×1; neighbours 4 O at 1.45–1.50 Å
B ×1; neighbours 2 O at 1.39–1.43 Å, 2 B at 1.73–1.90 Å
B ×1; neighbours 2 O at 1.37–1.39 Å, 1 B at 1.75 Å
B ×1; neighbours 3 O at 1.35–1.39 Å
B ×1; neighbours 4 O at 1.42–1.53 Å
B ×1; neighbours 2 O at 1.32–1.41 Å, 1 B at 1.72 Å
O ×1; neighbours 1 B at 1.33 Å, 2 Li at 1.76–1.97 Å
O ×1; neighbours 1 B at 1.28 Å, 2 Li at 1.90–1.94 Å
O ×1; neighbours 2 B at 1.36–1.51 Å, 2 Li at 1.88–2.01 Å
O ×1; neighbours 2 B at 1.38–1.39 Å
O ×1; neighbours 1 B at 1.30 Å, 2 Li at 1.83 Å
O ×1; neighbours 2 B at 1.36–1.59 Å, 2 Li at 1.97–2.02 Å
O ×1; neighbours 2 B at 1.38–1.46 Å, 1 Li at 1.99 Å
O ×1; neighbours 1 B at 1.31 Å, 2 Li at 1.81–1.88 Å
O ×1; neighbours 2 B at 1.35–1.45 Å, 1 Li at 2.10 Å
O ×1; neighbours 2 B at 1.37–1.50 Å, 2 Li at 1.89 Å
O ×1; neighbours 2 B at 1.32–1.51 Å, 1 Li at 1.88 Å
O ×1; neighbours 2 B at 1.42 Å, 1 Li at 1.91 Å
O ×1; neighbours 1 B at 1.35 Å, 2 Li at 1.78 Å
O ×1; neighbours 2 B at 1.36–1.53 Å, 1 Li at 2.06 Å
O ×1; neighbours 2 B at 1.39–1.46 Å, 1 Li at 1.89 Å
O ×1; neighbours 2 B at 1.36–1.50 Å, 1 Li at 1.90 Å
O ×1; neighbours 2 B at 1.43 Å, 1 Li at 1.88 Å
O ×1; neighbours 2 B at 1.42–1.48 Å, 1 Li at 2.04 Å
O ×1; neighbours 2 B at 1.36–1.39 Å, 1 Li at 2.02 Å
O ×1; neighbours 2 B at 1.37–1.43 Å, 1 Li at 2.04 Å
O ×1; neighbours 2 B at 1.38–1.41 Å, 1 Li at 1.96 Å
O ×1; neighbours 2 B at 1.37–1.45 Å, 1 Li at 2.20 Å
O ×1; neighbours 2 B at 1.34–1.51 Å, 1 Li at 1.99 Å
O ×1; neighbours 2 B at 1.38 Å, 1 Li at 2.04 Å
Volume 69.8 Å³ per formula unit, formation energy -322 kcal/mol

---

### Li5BO4
Space group Pmmn (No. 59), 20 atoms in the conventional cell
Cell: a = 5.859 Å, b = 5.967 Å, c = 4.489 Å
Li ×8; neighbours 4 O at 1.91–1.93 Å
Li ×2; neighbours 4 O at 1.96 Å
B ×2; neighbours 4 O at 1.51 Å
O ×4; neighbours 1 B at 1.51 Å, 5 Li at 1.91–1.96 Å
O ×4; neighbours 1 B at 1.51 Å, 5 Li at 1.92–1.97 Å
Volume 78.5 Å³ per formula unit, formation energy -541 kcal/mol

---

### Li3B11O18
Space group P2_1/c (No. 14), 128 atoms in the conventional cell
Cell: a = 17.744 Å, b = 7.681 Å, c = 9.652 Å, β = 100.26 °
Li ×4; neighbours 4 O at 1.91–2.09 Å
Li ×4; neighbours 5 O at 2.01–2.37 Å
Li ×4; neighbours 5 O at 1.97–2.23 Å
B ×4; neighbours 3 O at 1.35–1.40 Å
B ×4; neighbours 3 O at 1.35–1.40 Å
B ×4; neighbours 3 O at 1.34–1.39 Å
B ×4; neighbours 3 O at 1.34–1.39 Å
B ×4; neighbours 3 O at 1.35–1.39 Å
B ×4; neighbours 3 O at 1.35–1.39 Å
B ×4; neighbours 3 O at 1.35–1.39 Å
B ×4; neighbours 3 O at 1.33–1.40 Å
B ×4; neighbours 4 O at 1.45–1.49 Å
B ×4; neighbours 4 O at 1.45–1.47 Å
B ×4; neighbours 4 O at 1.46 Å
O ×4; neighbours 2 B at 1.35–1.46 Å, 1 Li at 1.91 Å
O ×4; neighbours 2 B at 1.35–1.49 Å, 1 Li at 2.09 Å
O ×4; neighbours 2 B at 1.35–1.45 Å, 1 Li at 2.02 Å
O ×4; neighbours 2 B at 1.40 Å, 1 Li at 2.01 Å
O ×4; neighbours 2 B at 1.37–1.45 Å, 1 Li at 2.04 Å
O ×4; neighbours 2 B at 1.39 Å, 1 Li at 2.05 Å
O ×4; neighbours 2 B at 1.37 Å
O ×4; neighbours 2 B at 1.35–1.47 Å, 1 Li at 2.09 Å
O ×4; neighbours 2 B at 1.39 Å, 1 Li at 2.01 Å
O ×4; neighbours 2 B at 1.39 Å, 1 Li at 2.23 Å
O ×4; neighbours 2 B at 1.36–1.46 Å, 1 Li at 1.97 Å
O ×4; neighbours 2 B at 1.35–1.46 Å, 1 Li at 2.13 Å
O ×4; neighbours 2 B at 1.35–1.45 Å, 1 Li at 2.07 Å
O ×4; neighbours 2 B at 1.35–1.46 Å, 1 Li at 2.03 Å
O ×4; neighbours 2 B at 1.34–1.46 Å
O ×4; neighbours 2 B at 1.34–1.47 Å, 1 Li at 2.37 Å
O ×4; neighbours 2 B at 1.33–1.46 Å
O ×4; neighbours 2 B at 1.36–1.38 Å
Volume 323.6 Å³ per formula unit, formation energy -1996 kcal/mol